Reactions of BaO with oxides of group 14 (computed, ±0.13 eV)

element: C, Si, Ge
reaction: 2 CO2 + BaO -> BaC2O5, 2 SiO2 + BaO -> BaSi2O5, 2 GeO2 + BaO -> BaGe2O5
reaction energy per formula unit formed (eV): -0.09, -1.75, -1.50